Crystal structures (computed, ±1.2 kcal/mol per atom)

### ZnFe2O4
Space group P2_12_12_1 (No. 19), 28 atoms in the conventional cell
Cell: a = 5.065 Å, b = 5.977 Å, c = 10.157 Å
Zn ×4 at 0.0152 0.9437 0.4748; neighbours 5 O at 1.99–2.13 Å
Fe ×4 at 0.9830 0.4763 0.3023; neighbours 5 O at 1.88–2.09 Å
Fe ×4 at 0.5062 0.2039 0.2581; neighbours 6 O at 1.96–2.12 Å
O ×4 at 0.6937 0.4556 0.1640; neighbours 3 Fe at 1.96–2.03 Å, 1 Zn at 2.04 Å
O ×4 at 0.1583 0.5503 0.8606; neighbours 3 Fe at 1.92–2.09 Å, 1 Zn at 1.99 Å
O ×4 at 0.8555 0.1787 0.3446; neighbours 3 Fe at 1.94–2.09 Å, 1 Zn at 2.09 Å
O ×4 at 0.2891 0.8006 0.6096; neighbours 2 Fe at 1.88–2.12 Å, 2 Zn at 2.04–2.13 Å
Volume 76.9 Å³ per formula unit, formation energy -265 kcal/mol

### Na2CaMgP2O8
Space group P2_1/c (No. 14), 56 atoms in the conventional cell
Cell: a = 9.045 Å, b = 5.168 Å, c = 13.342 Å, β = 90.98 °
Na ×4 at 0.9203 0.2176 0.1114; neighbours 9 O at 2.24–3.00 Å
Na ×4 at 0.5875 0.2196 0.4138; neighbours 9 O at 2.28–2.87 Å
Ca ×4 at 0.7236 0.8151 0.7482; neighbours 8 O at 2.35–2.68 Å
Mg ×4 at 0.7556 0.7609 0.0036; neighbours 6 O at 2.02–2.12 Å
P ×4 at 0.0875 0.7229 0.1263; neighbours 4 O at 1.52–1.56 Å
P ×4 at 0.5776 0.2291 0.1354; neighbours 4 O at 1.52–1.54 Å
O ×4 at 0.8923 0.3435 0.2706; neighbours 1 P at 1.52 Å, 2 Na at 2.24–3.00 Å, 1 Ca at 2.35 Å
O ×4 at 0.8443 0.0945 0.9509; neighbours 1 P at 1.53 Å, 1 Mg at 2.03 Å, 3 Na at 2.33–2.81 Å
O ×4 at 0.5648 0.2029 0.7457; neighbours 1 P at 1.52 Å, 1 Na at 2.28 Å, 2 Ca at 2.47–2.67 Å
O ×4 at 0.4217 0.1799 0.0910; neighbours 1 P at 1.54 Å, 1 Mg at 2.05 Å, 3 Na at 2.38–2.87 Å, 1 Ca at 2.54 Å
O ×4 at 0.3264 0.0116 0.8798; neighbours 1 P at 1.53 Å, 1 Mg at 2.09 Å, 1 Ca at 2.36 Å, 2 Na at 2.53–2.77 Å
O ×4 at 0.8336 0.9563 0.3805; neighbours 1 P at 1.56 Å, 1 Mg at 2.12 Å, 1 Ca at 2.45 Å, 2 Na at 2.55–2.65 Å
O ×4 at 0.9221 0.6866 0.1019; neighbours 1 P at 1.54 Å, 1 Mg at 2.02 Å, 2 Na at 2.43–2.75 Å, 1 Ca at 2.68 Å
O ×4 at 0.6451 0.4620 0.0803; neighbours 1 P at 1.54 Å, 1 Mg at 2.11 Å, 3 Na at 2.46–2.82 Å, 1 Ca at 2.61 Å
Volume 155.9 Å³ per formula unit, formation energy -943 kcal/mol

### RbVH6SO9
Space group P2_1 (No. 4), 36 atoms in the conventional cell
Cell: a = 6.233 Å, b = 9.858 Å, c = 6.615 Å, β = 107.89 °
Rb ×2 at 0.7017 0.6502 0.1903; neighbours 11 O at 2.87–3.50 Å
V ×2 at 0.3809 0.4976 0.6229; neighbours 6 O at 1.61–2.27 Å
H ×2 at 0.1889 0.5765 0.1819; neighbours 1 O at 0.97 Å
H ×2 at 0.7695 0.2081 0.6883; neighbours 1 O at 0.97 Å
H ×2 at 0.9722 0.8504 0.6956; neighbours 1 O at 0.97 Å
H ×2 at 0.8936 0.3433 0.0682; neighbours 1 O at 0.97 Å
H ×2 at 0.3137 0.7640 0.7441; neighbours 1 O at 0.99 Å
H ×2 at 0.4716 0.2617 0.3380; neighbours 1 O at 0.97 Å
S ×2 at 0.0815 0.0013 0.2681; neighbours 4 O at 1.45–1.50 Å
O ×2 at 0.9385 0.0431 0.4024; neighbours 1 S at 1.50 Å, 1 V at 2.00 Å, 1 Rb at 3.11 Å
O ×2 at 0.6849 0.5301 0.5904; neighbours 1 S at 1.50 Å, 1 V at 2.00 Å, 1 Rb at 2.93 Å
O ×2 at 0.5448 0.9425 0.1356; neighbours 1 V at 1.61 Å, 2 Rb at 3.03 Å
O ×2 at 0.9704 0.5838 0.9217; neighbours 1 S at 1.45 Å, 1 Rb at 2.87 Å
O ×2 at 0.6754 0.8584 0.5206; neighbours 1 V at 1.64 Å, 1 Rb at 3.04 Å
O ×2 at 0.0563 0.8566 0.2198; neighbours 1 S at 1.46 Å, 1 Rb at 2.97 Å
O ×2 at 0.2863 0.6157 0.3131; neighbours 2 H at 0.97 Å, 1 V at 2.27 Å, 2 Rb at 2.96–3.50 Å
O ×2 at 0.8774 0.3626 0.2063; neighbours 2 H at 0.97 Å, 1 Rb at 3.03 Å
O ×2 at 0.4370 0.7066 0.7262; neighbours 2 H at 0.97–0.99 Å, 1 V at 2.16 Å, 1 Rb at 3.06 Å
Volume 193.4 Å³ per formula unit, formation energy -669 kcal/mol

### Co3CrN3
Space group P6_3/mmc (No. 194), 14 atoms in the conventional cell
Cell: a = 6.306 Å, c = 3.922 Å
Cr ×2 at 0.6667 0.3333 0.7500; neighbours 3 N at 1.80 Å, 6 Co at 2.57 Å
Co ×6 at 0.8182 0.6364 0.2500; neighbours 4 N at 1.92–1.97 Å, 2 Cr at 2.57 Å
N ×6 at 0.8315 0.6630 0.7500; neighbours 1 Cr at 1.80 Å, 4 Co at 1.92–1.97 Å
Volume 67.6 Å³ per formula unit, formation energy 24 kcal/mol